Relaxed crystal structures (calculated, ±0.05 eV per atom)

U2S3
Space group Pnma (No. 62), 20 atoms in the conventional cell
Cell: a = 10.390 Å, b = 3.993 Å, c = 11.971 Å
U ×4 at 0.9893 0.2500 0.3455
U ×4 at 0.3188 0.2500 0.5153
S ×4 at 0.8566 0.2500 0.5531
S ×4 at 0.8230 0.7500 0.2936
S ×4 at 0.9597 0.7500 0.8819
Volume 124.2 Å³ per formula unit, formation energy -8.69 eV per formula unit

Zn3P2S8
Space group P-4n2 (No. 118), 26 atoms in the conventional cell
Cell: a = 7.780 Å, c = 9.044 Å
Zn ×4 at 0.5000 0.0000 0.4818
Zn ×2 at 0.5000 0.5000 0.0000
P ×4 at 0.7446 0.2446 0.2500
S ×8 at 0.2470 0.5201 0.1394
S ×8 at 0.7669 0.0317 0.1259
Volume 273.7 Å³ per formula unit, formation energy -8.05 eV per formula unit

SrAu2Ge2
Space group I4/mmm (No. 139), 10 atoms in the conventional cell
Cell: a = 4.480 Å, c = 10.331 Å
Sr ×2 at 0.0000 0.0000 0.0000
Ge ×4 at 0.5000 0.5000 0.1206
Au ×4 at 0.0000 0.5000 0.2500
Volume 103.7 Å³ per formula unit, formation energy -2.27 eV per formula unit


Crystal structures of US2O9 (±1.9 kcal/mol)

A) P-1, 165.8 Å³ per formula unit, relative energy 0.0 kcal/mol
   U: 7 O at 1.75–2.43 Å
   S: 4 O at 1.41–1.66 Å
   O: 0 to 1 U at 1.75–2.43 Å, 0 to 2 S at 1.41–1.66 Å

B) Pca2_1, 181.7 Å³ per formula unit, relative energy 1.6 kcal/mol
   U: 7 O at 1.75–2.44 Å
   S: 4 O at 1.41–1.65 Å
   O: 0 to 1 U at 1.75–2.44 Å, 0 to 2 S at 1.41–1.65 Å


Isostructural TU2S3O2, T = Dy, Ho, Tm, Yb and Lu, I4/mmm (No. 139) (±0.9 kcal/mol per atom)

| compound | a (Å) | c (Å) | volume per formula unit (Å³) | T–S distance (Å) | formation energy (kcal/mol) |
| --- | --- | --- | --- | --- | --- |
| DyU2S3O2 | 3.819 | 20.842 | 152.0 | 2.69 | -514 |
| HoU2S3O2 | 3.813 | 20.809 | 151.3 | 2.68 | -515 |
| TmU2S3O2 | 3.803 | 20.745 | 150.0 | 2.66 | -514 |
| YbU2S3O2 | 3.798 | 20.749 | 149.6 | 2.69 | -502 |
| LuU2S3O2 | 3.793 | 20.690 | 148.8 | 2.63 | -512 |


Mixtures of solids and their lowest-energy products at 0 K

US3 + BeS: no products of lower energy found
NdI3 + SbI3: no products of lower energy found
PbS + Co2S3: no products of lower energy found


Relaxed crystal structures (±4 kJ/mol per atom)

U2PS
Space group I4_1/amd (No. 141), 16 atoms in the conventional cell, origin choice 2
Cell: a = 5.552 Å, c = 11.115 Å
U ×8 at 0.0000 0.7500 0.8746
P ×4 at 0.0000 0.7500 0.6250
S ×4 at 0.5000 0.7500 0.3750
Volume 85.7 Å³ per formula unit, formation energy -611 kJ/mol
Same arrangement of atoms: PrNdO2, LiNiO2, LiInSe2, LiYSe2

U3P4S16
Space group I-4c2 (No. 120), 92 atoms in the conventional cell
Cell: a = 10.645 Å, c = 18.908 Å
U ×4 at 0.5000 0.5000 0.7500
U ×4 at 0.5000 0.0000 0.5000
U ×4 at 0.5000 0.0000 0.7500
P ×16 at 0.4632 0.7516 0.8759
S ×16 at 0.5784 0.7579 0.7885
S ×16 at 0.7480 0.0597 0.5333
S ×16 at 0.6378 0.0839 0.8745
S ×16 at 0.0978 0.1430 0.6407
Volume 535.7 Å³ per formula unit, formation energy -1984 kJ/mol

U5PS4
Space group R-3m (No. 166), 30 atoms in the conventional cell
Cell: a = 3.913 Å, c = 47.630 Å
U ×6 at 0.0000 0.0000 0.6006
U ×3 at 0.3333 0.6667 0.6667
U ×6 at 0.6667 0.3333 0.5337
P ×3 at 0.0000 0.0000 0.5000
S ×6 at 0.6667 0.3333 0.4326
S ×6 at 0.3333 0.6667 0.3664
Volume 210.6 Å³ per formula unit, formation energy -1640 kJ/mol
Same arrangement of atoms: Na5BrCl4, Ti5CN4

UP2S6
Space group P4_2/m (No. 84), 18 atoms in the conventional cell
Cell: a = 6.798 Å, c = 9.726 Å
U ×2 at 0.0000 0.0000 0.7500
P ×4 at 0.0620 0.3487 0.5000
S ×8 at 0.2193 0.3213 0.6736
S ×4 at 0.1713 0.1798 0.0000
Volume 224.7 Å³ per formula unit, formation energy -718 kJ/mol
Same arrangement of atoms: ZrP2S6, ThP2S6


Mixtures of solids and their lowest-energy products at 0 K

US3 + FeS -> FeS2 + US2   -14 ± 3 kcal/mol
PbSe2 + 4 Na -> Pb + 2 Na2Se   -153 ± 6 kcal/mol
2 LiI + 3 CsI -> Cs3Li2I5   0 ± 1.7 kcal/mol
TcBr4 + 2 Fe -> Tc + 2 FeBr2   -62 ± 3 kcal/mol
NiBr2 + Cd -> Ni + CdBr2   -24 ± 1.8 kcal/mol
3 PdTe2 + 7 Al -> 3 PdAl + 2 Al2Te3   -187 ± 14 kcal/mol
TmN + BN: no products of lower energy found
Re2O7 + 3 Rh2O3 -> 2 RhO2 + 2 Rh2ReO6   -13 ± 9 kcal/mol
3 ZrS2 + 2 Mn -> 2 MnS + Zr3S4   -37 ± 9 kcal/mol
CoO + Ru: no products of lower energy found


3 US3 + 6 Cu -> 2 Cu2S + Cu2U3S7   -56 ± 40 kcal/mol
3 Ta2O5 + 5 K -> Ta + 5 KTaO3   -204 ± 12 kcal/mol


2 US3 + Re = ReS2 + 2 US2
Formation energies (kJ/mol): US3 -549.1; Re 0.0; ReS2 -177.5; US2 -530.0.
ΔE = 1×(-177.5) + 2×(-530.0) − 2×(-549.1) − 1×(0.0) ≈ -139 ± 80 kJ/mol

GdN + Lu = Gd + LuN
Formation energies (kJ/mol): GdN -337.3; Lu 0.0; Gd 0.0; LuN -386.6.
ΔE = 1×(0.0) + 1×(-386.6) − 1×(-337.3) − 1×(0.0) ≈ -49 ± 20 kJ/mol

PBr3 + DyBr3: no products of lower energy found

LaBr3 + TiBr4: no products of lower energy found

4 P2S5 + 4 GeS = 4 GeS2 + P4S7 + P4S9
Formation energies (kJ/mol): P2S5 -135.3; GeS -58.9; GeS2 -127.6; P4S7 -239.1; P4S9 -260.5.
ΔE = 4×(-127.6) + 1×(-239.1) + 1×(-260.5) − 4×(-135.3) − 4×(-58.9) ≈ -233 ± 80 kJ/mol

HgBr2 + Mn = Hg + MnBr2
Formation energies (kJ/mol): HgBr2 -163; Mn 0; Hg 0; MnBr2 -383.
ΔE = 1×(0) + 1×(-383) − 1×(-163) − 1×(0) = -220 ± 8 kJ/mol

Yb2O3 + 2 Gd = 2 Yb + Gd2O3
Formation energies (kJ/mol): Yb2O3 -1785; Gd 0; Yb 0; Gd2O3 -1839.
ΔE = 2×(0) + 1×(-1839) − 1×(-1785) − 2×(0) = -54 ± 13 kJ/mol

Ag2O + Sr = 2 Ag + SrO
Formation energies (kJ/mol): Ag2O -35; Sr 0; Ag 0; SrO -593.
ΔE = 2×(0) + 1×(-593) − 1×(-35) − 1×(0) = -558 ± 8 kJ/mol

GeF2 + 2 K = Ge + 2 KF
Formation energies (kJ/mol): GeF2 -626; K 0; Ge 0; KF -568.
ΔE = 1×(0) + 2×(-568) − 1×(-626) − 2×(0) = -510 ± 10 kJ/mol

HoF3 + YF3: no products of lower energy found